## Crystal structure (computed, from a machine-learned potential, ±0.7 kcal/mol per atom)

### CeSe2
Space group P1 (No. 1), 48 atoms in the conventional cell
Cell: a = 12.590 Å, b = 12.813 Å, c = 13.341 Å, α = 101.72 °, β = 110.11 °, γ = 114.00 °
Ce ×1 at 0.5088 0.7765 0.5469; neighbours 7 Se at 2.89–3.39 Å
Ce ×1 at 0.8250 0.2848 0.8162; neighbours 9 Se at 2.90–3.35 Å
Ce ×1 at 0.9719 0.9048 0.1666; neighbours 8 Se at 2.93–3.43 Å
Ce ×1 at 0.2054 0.0683 0.0160; neighbours 8 Se at 2.95–3.58 Å
Ce ×1 at 0.5029 0.1620 0.8762; neighbours 6 Se at 2.87–3.16 Å
Ce ×1 at 0.7321 0.8508 0.3438; neighbours 5 Se at 2.77–2.96 Å
Ce ×1 at 0.3032 0.3788 0.4296; neighbours 6 Se at 2.70–3.31 Å
Ce ×1 at 0.0626 0.6508 0.8995; neighbours 7 Se at 2.85–3.23 Å
Ce ×1 at 0.5571 0.2266 0.5030; neighbours 7 Se at 2.85–3.38 Å
Ce ×1 at 0.2104 0.7467 0.2625; neighbours 6 Se at 2.85–3.10 Å
Ce ×1 at 0.9603 0.0251 0.7091; neighbours 8 Se at 2.84–3.85 Å
Ce ×1 at 0.7024 0.9739 0.9338; neighbours 7 Se at 2.92–3.10 Å
Ce ×1 at 0.4595 0.8957 0.1000; neighbours 6 Se at 2.81–3.12 Å
Ce ×1 at 0.2263 0.1352 0.5864; neighbours 7 Se at 2.72–3.19 Å
Ce ×1 at 0.7755 0.6419 0.6834; neighbours 7 Se at 2.87–3.29 Å
Ce ×1 at 0.0556 0.3548 0.1140; neighbours 6 Se at 2.87–3.07 Å
Se ×1 at 0.8796 0.8792 0.9178; neighbours 1 Se at 2.40 Å, 5 Ce at 2.99–3.85 Å
Se ×1 at 0.9429 0.1288 0.9100; neighbours 5 Ce at 2.86–3.58 Å
Se ×1 at 0.3328 0.9879 0.4764; neighbours 1 Se at 2.43 Å, 3 Ce at 3.05–3.13 Å
Se ×1 at 0.2124 0.8834 0.1141; neighbours 5 Ce at 2.90–3.43 Å
Se ×1 at 0.5628 0.0066 0.7107; neighbours 1 Se at 2.44 Å, 4 Ce at 2.94–3.28 Å
Se ×1 at 0.6806 0.0650 0.6011; neighbours 1 Se at 2.44 Å, 4 Ce at 2.90–3.61 Å
Se ×1 at 0.2555 0.0945 0.3661; neighbours 1 Se at 2.43 Å, 4 Ce at 3.05–3.31 Å
Se ×1 at 0.8366 0.6848 0.9351; neighbours 1 Se at 2.40 Å, 3 Ce at 3.05–3.22 Å
Se ×1 at 0.5575 0.4355 0.4604; neighbours 3 Ce at 2.83–2.94 Å
Se ×1 at 0.9866 0.5399 0.0573; neighbours 4 Ce at 2.85–3.32 Å
Se ×1 at 0.9368 0.0846 0.5116; neighbours 3 Ce at 2.77–3.16 Å
Se ×1 at 0.4318 0.9158 0.8672; neighbours 3 Ce at 2.87–3.08 Å
Se ×1 at 0.5197 0.5974 0.6467; neighbours 1 Se at 2.37 Å, 3 Ce at 2.87–2.95 Å
Se ×1 at 0.1227 0.4341 0.9308; neighbours 1 Se at 2.36 Å, 3 Ce at 3.01–3.23 Å
Se ×1 at 0.9852 0.8754 0.3927; neighbours 1 Se at 2.40 Å, 3 Ce at 2.89–3.14 Å
Se ×1 at 0.4769 0.1210 0.0808; neighbours 1 Se at 2.39 Å, 3 Ce at 2.88–2.98 Å
Se ×1 at 0.8358 0.4417 0.6815; neighbours 4 Ce at 2.95–3.05 Å
Se ×1 at 0.2482 0.5610 0.3496; neighbours 4 Ce at 2.98–3.01 Å
Se ×1 at 0.2517 0.1520 0.8235; neighbours 4 Ce at 2.93–3.12 Å
Se ×1 at 0.7207 0.9096 0.1386; neighbours 4 Ce at 2.96–3.08 Å
Se ×1 at 0.4826 0.8313 0.3039; neighbours 4 Ce at 2.89–3.39 Å
Se ×1 at 0.5417 0.2855 0.7223; neighbours 4 Ce at 2.89–3.35 Å
Se ×1 at 0.0572 0.8326 0.7893; neighbours 4 Ce at 2.94–3.37 Å
Se ×1 at 0.1215 0.1757 0.1914; neighbours 4 Ce at 2.98–3.17 Å
Se ×1 at 0.0291 0.2893 0.7396; neighbours 1 Se at 2.36 Å, 2 Ce at 3.03–3.06 Å
Se ×1 at 0.4656 0.7303 0.7420; neighbours 1 Se at 2.37 Å, 2 Ce at 2.96–3.02 Å
Se ×1 at 0.4753 0.2442 0.2402; neighbours 1 Se at 2.39 Å, 2 Ce at 3.10–3.38 Å
Se ×1 at 0.9571 0.7058 0.2478; neighbours 1 Se at 2.40 Å, 2 Ce at 2.93 Å
Se ×1 at 0.7353 0.7785 0.5360; neighbours 4 Ce at 2.89–2.94 Å
Se ×1 at 0.7753 0.2399 0.0261; neighbours 4 Ce at 2.87–3.18 Å
Se ×1 at 0.2978 0.6638 0.9099; neighbours 2 Ce at 2.81–2.85 Å
Se ×1 at 0.2260 0.3481 0.5924; neighbours 2 Ce at 2.70 Å
Volume 105.8 Å³ per formula unit, formation energy -110 kcal/mol